Crystal structures (calculated, machine-learned potential, ±0.05 eV per atom)

PdH8N2Cl6
Space group P2_1/c (No. 14), 34 atoms in the conventional cell
Cell: a = 6.828 Å, b = 6.833 Å, c = 11.971 Å, β = 124.72 °
H ×4 at 0.1090 0.4776 0.7579; neighbours 1 N at 1.02 Å
H ×4 at 0.2176 0.4301 0.6655; neighbours 1 N at 1.03 Å
H ×4 at 0.2664 0.6472 0.7420; neighbours 1 N at 1.02 Å
H ×4 at 0.4024 0.4459 0.8345; neighbours 1 N at 1.03 Å
Pd ×2 at 0.5000 0.5000 0.5000; neighbours 6 Cl at 2.31 Å
N ×4 at 0.2489 0.5000 0.7500; neighbours 4 H at 1.02 Å
Cl ×4 at 0.2459 0.2763 0.4994; neighbours 1 Pd at 2.31 Å
Cl ×4 at 0.2773 0.7533 0.5010; neighbours 1 Pd at 2.31 Å
Cl ×4 at 0.7350 0.4975 0.7347; neighbours 1 Pd at 2.31 Å
Volume 229.6 Å³ per formula unit, formation energy -10.87 eV per formula unit

VFe2Sn
Space group Fm-3m (No. 225), 16 atoms in the conventional cell
Cell: a = 5.996 Å
V ×4 at 0.0000 0.5000 0.0000; neighbours 8 Fe at 2.60 Å, 6 Sn at 3.00 Å
Fe ×8 at 0.2500 0.2500 0.2500; neighbours 4 Sn at 2.60 Å, 4 V at 2.60 Å, 6 Fe at 3.00 Å
Sn ×4 at 0.0000 0.5000 0.5000; neighbours 8 Fe at 2.60 Å, 6 V at 3.00 Å
Volume 53.9 Å³ per formula unit, formation energy -0.14 eV per formula unit

La3Pd4
Space group R-3 (No. 148), 42 atoms in the conventional cell
Cell: a = 13.851 Å, c = 5.789 Å
La ×18 at 0.1240 0.6246 0.9056; neighbours 9 Pd at 2.92–3.39 Å, 9 La at 3.61–4.60 Å
Pd ×3 at 0.3333 0.6667 0.6667; neighbours 2 Pd at 2.89 Å, 6 La at 2.99 Å
Pd ×3 at 0.3333 0.6667 0.1667; neighbours 2 Pd at 2.89 Å, 6 La at 3.06 Å
Pd ×18 at 0.1120 0.3883 0.9453; neighbours 7 La at 2.92–3.39 Å, 3 Pd at 2.93–3.02 Å
Volume 160.3 Å³ per formula unit, formation energy -5.71 eV per formula unit

BiAuBr6
Space group P-1 (No. 2), 32 atoms in the conventional cell
Cell: a = 7.272 Å, b = 10.569 Å, c = 14.335 Å, α = 105.31 °, β = 94.25 °, γ = 110.00 °
Bi ×2 at 0.6097 0.9258 0.6193; neighbours 8 Br at 2.71–3.35 Å
Bi ×2 at 0.9643 0.3137 0.8700; neighbours 8 Br at 2.80–3.24 Å
Au ×2 at 0.3000 0.6324 0.7667; neighbours 4 Br at 2.41–2.43 Å
Au ×1 at 0.5000 0.5000 0.5000; neighbours 4 Br at 2.42 Å
Au ×1 at 0.0000 0.0000 0.0000; neighbours 4 Br at 2.42 Å
Br ×2 at 0.6445 0.7348 0.7532; neighbours 1 Au at 2.41 Å, 1 Bi at 3.18 Å
Br ×2 at 0.2518 0.8422 0.7525; neighbours 1 Au at 2.42 Å, 1 Bi at 3.35 Å
Br ×2 at 0.9539 0.5317 0.7809; neighbours 1 Au at 2.42 Å, 1 Bi at 2.93 Å
Br ×2 at 0.3427 0.4171 0.7749; neighbours 1 Au at 2.43 Å, 1 Bi at 3.15 Å
Br ×2 at 0.7223 0.3753 0.5057; neighbours 1 Au at 2.42 Å, 1 Bi at 3.20 Å
Br ×2 at 0.7814 0.7125 0.5103; neighbours 1 Au at 2.43 Å, 1 Bi at 3.07 Å
Br ×2 at 0.7544 0.0974 0.9660; neighbours 1 Au at 2.42 Å, 1 Bi at 3.01 Å
Br ×2 at 0.7418 0.8028 0.0279; neighbours 1 Au at 2.43 Å, 1 Bi at 3.24 Å
Br ×2 at 0.5921 0.1831 0.7382; neighbours 2 Bi at 2.85 Å
Br ×2 at 0.9920 0.0541 0.7229; neighbours 2 Bi at 2.74–3.07 Å
Br ×2 at 0.7588 0.0459 0.4824; neighbours 2 Bi at 2.71–3.10 Å
Br ×2 at 0.7298 0.4351 0.9791; neighbours 2 Bi at 2.80–2.98 Å
Volume 245.5 Å³ per formula unit, formation energy -3.24 eV per formula unit

Dy3InN
Space group Pm-3m (No. 221), 5 atoms in the conventional cell
Cell: a = 4.770 Å
Dy ×3 at 0.5000 0.5000 0.0000; neighbours 2 N at 2.38 Å, 8 Dy at 3.37 Å, 4 In at 3.37 Å
In ×1 at 0.0000 0.0000 0.0000; neighbours 12 Dy at 3.37 Å
N ×1 at 0.5000 0.5000 0.5000; neighbours 6 Dy at 2.38 Å
Volume 108.5 Å³ per formula unit, formation energy -5.57 eV per formula unit

Er2RuIr
Space group Fm-3m (No. 225), 16 atoms in the conventional cell
Cell: a = 6.696 Å
Er ×8 at 0.7500 0.7500 0.7500; neighbours 4 Ir at 2.90 Å, 4 Ru at 2.90 Å, 6 Er at 3.35 Å
Ir ×4 at 0.5000 0.0000 0.5000; neighbours 8 Er at 2.90 Å, 6 Ru at 3.35 Å
Ru ×4 at 0.0000 0.0000 0.5000; neighbours 8 Er at 2.90 Å, 6 Ir at 3.35 Å
Volume 75.1 Å³ per formula unit, formation energy -2.60 eV per formula unit

Crystal structures (±0.05 eV/atom)

Na3Sn
Space group Fm-3m (No. 225), 16 atoms in the conventional cell
Cell: a = 7.588 Å
Na ×8 at 0.2500 0.7500 0.7500
Na ×4 at 0.5000 0.0000 0.0000
Sn ×4 at 0.0000 0.0000 0.0000
Volume 109.2 Å³ per formula unit, formation energy -0.149 eV/atom
Same arrangement of atoms: BaSr3, Ni3Sb, RbBa3, Fe3Ni

---

Ni8Bi8SI2
Space group P2_12_12 (No. 18), 38 atoms in the conventional cell
Cell: a = 9.856 Å, b = 21.362 Å, c = 4.132 Å
Ni ×4 at 0.8117 0.9702 0.7521
Ni ×4 at 0.0892 0.0861 0.2486
Ni ×4 at 0.8237 0.0417 0.2466
Ni ×4 at 0.9377 0.0892 0.7510
Bi ×4 at 0.8790 0.1668 0.2477
Bi ×4 at 0.6669 0.0796 0.7512
Bi ×4 at 0.6447 0.9469 0.2481
Bi ×4 at 0.1727 0.1571 0.7522
S ×2 at 0.0000 0.0000 0.4985
I ×4 at 0.5023 0.7960 0.2373
Volume 435.0 Å³ per formula unit, formation energy -0.159 eV/atom

---

Li8Ni5O10
Space group P1 (No. 1), 23 atoms in the conventional cell
Cell: a = 4.770 Å, b = 6.298 Å, c = 7.739 Å, α = 87.48 °, β = 78.11 °, γ = 77.73 °
Li ×1 at 0.0146 0.4372 0.6425
Li ×1 at 0.6096 0.1868 0.8684
Li ×1 at 0.4868 0.8155 0.0708
Li ×1 at 0.9156 0.9488 0.1678
Li ×1 at 0.9627 0.5896 0.3532
Li ×1 at 0.5630 0.3423 0.5752
Li ×1 at 0.4189 0.6798 0.4106
Li ×1 at 0.1550 0.1006 0.8111
Ni ×1 at 0.5733 0.3172 0.2104
Ni ×1 at 0.0036 0.4799 0.0053
Ni ×1 at 0.7917 0.8903 0.6052
Ni ×1 at 0.4067 0.6660 0.7980
Ni ×1 at 0.1786 0.1152 0.4119
O ×1 at 0.5266 0.9200 0.8203
O ×1 at 0.1455 0.7183 0.0034
O ×1 at 0.7026 0.5741 0.1971
O ×1 at 0.2865 0.3974 0.7998
O ×1 at 0.2911 0.3857 0.4179
O ×1 at 0.8682 0.2295 0.0165
O ×1 at 0.9120 0.1526 0.6255
O ×1 at 0.4605 0.0639 0.2178
O ×1 at 0.0545 0.8622 0.3876
O ×1 at 0.6722 0.6269 0.5835
Volume 222.3 Å³ per formula unit, formation energy -1.643 eV/atom

---

AlAs
Space group P6_3/mmc (No. 194), 4 atoms in the conventional cell
Cell: a = 3.737 Å, c = 5.916 Å
Al ×2 at 0.0000 0.0000 0.5000
As ×2 at 0.6667 0.3333 0.7500
Volume 35.8 Å³ per formula unit, formation energy -0.346 eV/atom
Same arrangement of atoms: MnBi

---

H6N2TeSO10
Space group P1 (No. 1), 80 atoms in the conventional cell
Cell: a = 6.379 Å, b = 10.752 Å, c = 14.468 Å, α = 103.77 °, β = 92.25 °, γ = 99.49 °
Te: neighbours 5 to 6 O at 1.82–2.38 Å
H: neighbours 1 O at 0.97–1.02 Å
S: neighbours 4 O at 1.43–1.74 Å
N: neighbours 0 to 1 N at 1.12 Å, 0 to 1 O at 1.06–1.19 Å
O: neighbours 0 to 1 H at 0.97–1.02 Å, 0 to 1 Te at 1.82–2.38 Å, 0 to 1 S at 1.43–1.74 Å, 0 to 1 N at 1.06–1.19 Å
Volume 236.9 Å³ per formula unit, formation energy -0.681 eV/atom

---

CaSbAs2SeO7
Space group I4_1/a (No. 88), 192 atoms in the conventional cell, origin choice 2
Cell: a = 16.797 Å, c = 10.747 Å
Ca ×16 at 0.1487 0.4388 0.9653
Sb ×16 at 0.8271 0.5620 0.5366
As ×16 at 0.8653 0.7071 0.2404
As ×16 at 0.0981 0.3198 0.2024
Se ×16 at 0.0122 0.5012 0.2574
O ×16 at 0.5970 0.5641 0.6170
O ×16 at 0.0381 0.8463 0.9338
O ×16 at 0.7453 0.3526 0.0985
O ×16 at 0.9029 0.1153 0.7803
O ×16 at 0.8121 0.6791 0.3934
O ×16 at 0.7645 0.4951 0.6622
O ×16 at 0.7208 0.3104 0.6438
Volume 189.5 Å³ per formula unit, formation energy -1.516 eV/atom